Rb3ClO polymorphs (computed, ±0.8 kcal/mol)

A) P-1, 153.9 Å³ per formula unit, energy above the lowest 3.8 kcal/mol
   Rb: 2 O at 2.64–2.82 Å, 2 to 4 Cl at 3.22–4.14 Å
   Cl: 8 to 9 Rb at 3.22–4.14 Å
   O: 6 Rb at 2.64–2.82 Å

B) Pnma, 151.8 Å³ per formula unit, energy above the lowest 2.6 kcal/mol
   Rb: 2 O at 2.74–2.77 Å, 2 to 3 Cl at 3.27–3.70 Å
   Cl: 8 Rb at 3.27–3.70 Å
   O: 6 Rb at 2.74–2.77 Å

C) Pm-3m, 155.6 Å³ per formula unit, energy above the lowest 6.6 kcal/mol
   Rb: 2 O at 2.69 Å, 4 Cl at 3.80 Å
   Cl: 12 Rb at 3.80 Å
   O: 6 Rb at 2.69 Å

D) Pnma, 142.2 Å³ per formula unit, energy above the lowest 0.0 kcal/mol
   Rb: 1 to 3 O at 2.57–2.79 Å, 2 to 4 Cl at 3.31–3.67 Å
   Cl: 9 Rb at 3.31–3.67 Å
   O: 6 Rb at 2.57–2.79 Å

* * *

Rb12MgCl4O4 polymorphs (±3 kcal/mol)

1) P1, 701.2 Å³ per formula unit, relative energy 0.0 kcal/mol
   Rb: 1 to 2 O at 2.57–2.89 Å, 1 to 4 Cl at 3.17–4.16 Å
   Mg: 1 O at 1.85 Å
   Cl: 6 to 8 Rb at 3.17–4.16 Å
   O: 4 to 6 Rb at 2.57–2.89 Å, 0 to 1 Mg at 1.85 Å

2) Pm, 649.2 Å³ per formula unit, relative energy 44.8 kcal/mol
   Rb: 2 O at 2.69–2.89 Å, 2 to 4 Cl at 3.02–4.19 Å
   Mg: 1 Cl at 2.40 Å
   Cl: 6 to 11 Rb at 3.02–4.19 Å, 0 to 1 Mg at 2.40 Å
   O: 6 Rb at 2.69–2.89 Å

3) P1, 659.3 Å³ per formula unit, relative energy 4.6 kcal/mol
   Rb: 1 to 2 O at 2.57–3.20 Å, 2 to 4 Cl at 3.16–4.09 Å
   Mg: 1 O at 1.86 Å
   Cl: 7 to 8 Rb at 3.16–4.09 Å
   O: 5 to 6 Rb at 2.57–3.20 Å, 0 to 1 Mg at 1.86 Å

* * *

Mixtures of solids and their lowest-energy products at 0 K

RbCl + Mn: no products of lower energy found
GeI4 + HgI2: no products of lower energy found
LaCl3 + CrCl3: no products of lower energy found
PCl5 + YbCl3: no products of lower energy found
ReCl4 + 2 Ba → Re + 2 BaCl2   −14.39 ± 0.14 eV
Nb2O5 + Tc2O7: no products of lower energy found
SnS2 + 2 Sr → Sn + 2 SrS   −8.40 ± 0.17 eV
Tm2O3 + Cr: no products of lower energy found
TlBr + Zn: no products of lower energy found
SnF4 + 2 TlF → Tl2SnF6   −1.61 ± 0.07 eV